Relaxed crystal structures (calculated, ±0.7 kcal/mol per atom)

Ba2CuF6
Space group Cmce (No. 64), 36 atoms in the conventional cell
Cell: a = 15.800 Å, b = 5.781 Å, c = 5.878 Å
Ba ×8 at 0.1505 0.5000 0.5000; neighbours 12 F at 2.59–3.52 Å
Cu ×4 at 0.0000 0.0000 0.5000; neighbours 6 F at 1.87–2.31 Å
F ×8 at 0.3815 0.5000 0.5000; neighbours 1 Cu at 1.87 Å, 4 Ba at 2.93–2.98 Å
F ×8 at 0.0000 0.2910 0.6641; neighbours 2 Cu at 1.94–2.31 Å, 4 Ba at 2.84–3.52 Å
F ×8 at 0.2500 0.2519 0.2500; neighbours 4 Ba at 2.59 Å
Volume 134.2 Å³ per formula unit, formation energy -714 kcal/mol

---

BaCuF4
Space group Cmc2_1 (No. 36), 24 atoms in the conventional cell
Cell: a = 4.473 Å, b = 13.848 Å, c = 5.493 Å
Ba ×4 at 0.5000 0.8643 0.5041; neighbours 11 F at 2.63–3.01 Å
Cu ×4 at 0.5000 0.5933 0.5299; neighbours 6 F at 1.88–2.26 Å
F ×4 at 0.0000 0.5719 0.5277; neighbours 2 Cu at 2.26 Å, 3 Ba at 2.76–3.01 Å
F ×4 at 0.5000 0.6741 0.2548; neighbours 1 Cu at 1.88 Å, 3 Ba at 2.68–2.97 Å
F ×4 at 0.0000 0.9793 0.3327; neighbours 2 Cu at 1.92–1.94 Å, 2 Ba at 2.90 Å
F ×4 at 0.0000 0.8004 0.2438; neighbours 1 Cu at 1.88 Å, 3 Ba at 2.63–2.80 Å
Volume 85.1 Å³ per formula unit, formation energy -423 kcal/mol

Relaxed crystal structures (±0.03 eV/atom)

Ba6Cu11F34
Space group P-1 (No. 2), 51 atoms in the conventional cell
Cell: a = 7.425 Å, b = 9.930 Å, c = 10.207 Å, α = 83.33 °, β = 73.78 °, γ = 70.64 °
Ba ×2 at 0.6730 0.6538 0.9730; neighbours 12 F at 2.62–3.46 Å
Ba ×2 at 0.6385 0.9071 0.2816; neighbours 12 F at 2.68–3.52 Å
Ba ×2 at 0.2108 0.6374 0.3498; neighbours 11 F at 2.63–3.07 Å
Cu ×2 at 0.1894 0.0099 0.1816; neighbours 6 F at 1.87–2.33 Å
Cu ×2 at 0.1019 0.7467 0.0229; neighbours 6 F at 1.90–2.23 Å
Cu ×2 at 0.3014 0.7461 0.7206; neighbours 5 F at 1.87–2.30 Å
Cu ×2 at 0.7381 0.7435 0.6196; neighbours 6 F at 1.90–2.29 Å
Cu ×2 at 0.8147 0.5167 0.2952; neighbours 6 F at 1.88–2.32 Å
Cu ×1 at 0.0000 0.0000 0.5000; neighbours 6 F at 1.90–2.32 Å
F ×2 at 0.3003 0.6186 0.5948; neighbours 2 Cu at 1.91 Å, 1 Ba at 2.73 Å
F ×2 at 0.5033 0.8580 0.5686; neighbours 2 Cu at 1.91–2.30 Å, 2 Ba at 2.68–2.86 Å
F ×2 at 0.7545 0.1044 0.6147; neighbours 2 Cu at 1.90–2.33 Å, 2 Ba at 2.73–2.85 Å
F ×2 at 0.6772 0.8656 0.7701; neighbours 2 Cu at 1.93–1.99 Å, 2 Ba at 2.78 Å
F ×2 at 0.9396 0.1254 0.8329; neighbours 2 Cu at 1.93–1.95 Å, 2 Ba at 2.94 Å
F ×2 at 0.9326 0.6544 0.2061; neighbours 2 Cu at 1.88–2.23 Å, 3 Ba at 2.75–3.46 Å
F ×2 at 0.5410 0.6186 0.7532; neighbours 2 Cu at 1.90–2.29 Å, 2 Ba at 2.72–2.78 Å
F ×2 at 0.8938 0.8612 0.4605; neighbours 2 Cu at 1.93–2.18 Å, 2 Ba at 2.72–2.88 Å
F ×2 at 0.8778 0.4005 0.0947; neighbours 2 Cu at 1.94–2.32 Å, 2 Ba at 2.82–3.08 Å
F ×2 at 0.5771 0.6427 0.2625; neighbours 1 Cu at 1.89 Å, 3 Ba at 2.63–2.85 Å
F ×2 at 0.4394 0.8853 0.1051; neighbours 1 Cu at 1.87 Å, 2 Ba at 2.62–2.70 Å
F ×2 at 0.0766 0.3934 0.2933; neighbours 2 Cu at 1.92 Å, 2 Ba at 2.82–3.07 Å
F ×2 at 0.0533 0.8754 0.6998; neighbours 3 Cu at 1.92–2.32 Å
F ×2 at 0.8491 0.8498 0.9961; neighbours 2 Cu at 1.90–2.18 Å, 2 Ba at 2.74–2.92 Å
F ×2 at 0.3267 0.6177 0.0755; neighbours 1 Cu at 1.91 Å, 3 Ba at 2.62–2.80 Å
F ×2 at 0.1872 0.3941 0.5161; neighbours 2 Cu at 1.90–2.21 Å, 3 Ba at 2.81–3.52 Å
F ×2 at 0.7194 0.1435 0.1362; neighbours 2 Cu at 1.87–2.22 Å, 2 Ba at 2.77–3.34 Å
Volume 681.5 Å³ per formula unit, formation energy −2.707 eV/atom

---

Ba2Cu5F14
Space group C2/c (No. 15), 84 atoms in the conventional cell
Cell: a = 18.095 Å, b = 6.607 Å, c = 10.286 Å, β = 117.38 °
Ba ×8 at 0.8367 0.3862 0.3696; neighbours 13 F at 2.62–3.45 Å
Cu ×4 at 0.5000 0.8536 0.2500; neighbours 6 F at 1.86–2.13 Å
Cu ×8 at 0.9641 0.8585 0.3593; neighbours 5 F at 1.89–2.28 Å
Cu ×8 at 0.8247 0.8829 0.5078; neighbours 5 F at 1.87–2.28 Å
F ×8 at 0.6414 0.3418 0.1424; neighbours 2 Cu at 1.90–1.92 Å, 2 Ba at 3.05–3.23 Å
F ×8 at 0.5358 0.3520 0.6298; neighbours 2 Cu at 1.92–2.13 Å, 1 Ba at 2.79 Å
F ×8 at 0.7507 0.4178 0.6062; neighbours 1 Cu at 1.87 Å, 3 Ba at 2.64–3.45 Å
F ×8 at 0.5765 0.3718 0.3858; neighbours 3 Cu at 1.93–2.28 Å, 1 Ba at 2.84 Å
F ×8 at 0.5318 0.9275 0.6413; neighbours 2 Cu at 1.89–2.07 Å, 2 Ba at 2.73–3.36 Å
F ×8 at 0.6098 0.8517 0.3965; neighbours 2 Cu at 1.86–1.92 Å, 2 Ba at 2.75–3.30 Å
F ×8 at 0.7235 0.6390 0.3642; neighbours 1 Cu at 1.89 Å, 2 Ba at 2.62–2.69 Å
Volume 273.0 Å³ per formula unit, formation energy −2.548 eV/atom